# Polymorphs of Cu3HoS3 (calculated, ±5 kJ/mol)

a) R-3, 121.3 Å³ per formula unit, relative energy 0.0 kJ/mol; a = 6.676 Å, c = 18.852 Å
   Ho (0.667, 0.333, 0.167): 6 S at 2.71 Å
   Cu (0.334, 0.330, 0.290): 4 S at 2.33–2.41 Å
   S (0.334, 0.333, 0.085): 4 Cu at 2.33–2.41 Å, 2 Ho at 2.71 Å

b) P-3m1, 120.5 Å³ per formula unit, relative energy 114.4 kJ/mol; a = 3.835 Å, c = 18.915 Å
   Ho (0.000, 0.000, 0.674): 6 S at 2.67–2.79 Å
   Cu (0.667, 0.333, 0.456): 4 S at 2.34–2.42 Å
   Cu (0.667, 0.333, 0.058): 4 S at 2.26–2.64 Å
   Cu (0.667, 0.333, 0.800): 4 S at 2.24–2.39 Å
   S (0.667, 0.333, 0.584): 4 Cu at 2.34–2.42 Å, 3 Ho at 2.79 Å
   S (0.667, 0.333, 0.247): 3 Cu at 2.39 Å, 3 Ho at 2.67 Å
   S (0.667, 0.333, 0.919): 5 Cu at 2.24–2.64 Å

---

# Polymorphs of CuHo2O4 (±1.1 kcal/mol)

a) I4/mmm, 84.2 Å³ per formula unit, relative energy 2.1 kcal/mol
   Ho: 8 O at 2.24–2.57 Å
   Cu: 4 O at 1.92 Å
   O: 2 Cu at 1.92 Å, 4 Ho at 2.57 Å
   O: 4 Ho at 2.24 Å

b) Cmce, 85.9 Å³ per formula unit, relative energy 0.0 kcal/mol
   Ho: 8 O at 2.21–2.88 Å
   Cu: 4 O at 1.95 Å
   O: 2 Cu at 1.95 Å, 4 Ho at 2.36–2.88 Å
   O: 4 Ho at 2.21–2.26 Å

---

# Polymorphs of DyHo3 (±0.6 kcal/mol)

A) Pm-3m, 120.4 Å³ per formula unit, energy above the lowest 2.5 kcal/mol; a = 4.937 Å
   Dy (0.000, 0.000, 0.000): 12 Ho at 3.49 Å
   Ho (0.000, 0.500, 0.500): 8 Ho at 3.49 Å, 4 Dy at 3.49 Å
B) I4/mmm, 120.4 Å³ per formula unit, energy above the lowest 2.5 kcal/mol; a = 4.937 Å, c = 9.875 Å
   Dy (0.000, 0.000, 0.000): 12 Ho at 3.49 Å
   Ho (0.500, 0.000, 0.750): 8 Ho at 3.49 Å, 4 Dy at 3.49 Å
   Ho (0.000, 0.000, 0.500): 4 Dy at 3.49 Å, 8 Ho at 3.49 Å
C) P6_3/mmc, 121.4 Å³ per formula unit, energy above the lowest 0.0 kcal/mol; a = 7.069 Å, c = 5.612 Å
   Dy (0.333, 0.667, 0.750): 12 Ho at 3.47–3.53 Å
   Ho (0.166, 0.333, 0.250): 8 Ho at 3.47–3.54 Å, 4 Dy at 3.47–3.53 Å